## Relaxed crystal structures (computed, from a machine-learned potential, ±5 kJ/mol per atom)

### PbYb3O
Space group Pm-3m (No. 221), 5 atoms in the conventional cell
Cell: a = 4.828 Å
Yb ×3; neighbours 2 O at 2.41 Å, 4 Pb at 3.41 Å, 8 Yb at 3.41 Å
Pb ×1; neighbours 12 Yb at 3.41 Å
O ×1; neighbours 6 Yb at 2.41 Å
Volume 112.5 Å³ per formula unit, formation energy -801 kJ/mol
Same arrangement of atoms: Cr3PtN, Pd3PbC, Sc3TlC, Fe3RhN

### Lu2Mn17C3
Space group P6_3/mmc (No. 194), 44 atoms in the conventional cell
Cell: a = 8.596 Å, c = 8.458 Å
Lu ×2; neighbours 3 C at 2.51 Å, 20 Mn at 3.02–3.26 Å
Lu ×2; neighbours 3 C at 2.45 Å, 18 Mn at 3.08–3.41 Å, 2 Lu at 4.23 Å
Mn ×12; neighbours 1 C at 1.89 Å, 10 Mn at 2.33–2.70 Å, 2 Lu at 3.08–3.16 Å
Mn ×4; neighbours 13 Mn at 2.41–2.70 Å, 1 Lu at 3.02 Å
Mn ×12; neighbours 1 C at 1.92 Å, 9 Mn at 2.48–2.70 Å, 3 Lu at 3.12–3.41 Å
Mn ×6; neighbours 10 Mn at 2.48–2.64 Å, 2 Lu at 3.26 Å
C ×6; neighbours 4 Mn at 1.89–1.92 Å, 2 Lu at 2.45–2.51 Å
Volume 270.6 Å³ per formula unit, formation energy -256 kJ/mol
Same arrangement of atoms: Y2Mn17C3, Dy2Fe17C3, Ho2Mn17C3, Tm2Mn17C3

### Li7CoMn4O12
Space group C2/m (No. 12), 48 atoms in the conventional cell
Cell: a = 28.692 Å, b = 2.814 Å, c = 5.211 Å, β = 97.79 °
Li ×4; neighbours 6 O at 2.09–2.18 Å
Li ×4; neighbours 6 O at 2.08–2.29 Å
Li ×4; neighbours 6 O at 1.97–2.22 Å
Li ×2; neighbours 6 O at 2.07–2.12 Å
Mn ×4; neighbours 6 O at 1.92–2.23 Å, 2 Mn at 2.81 Å
Mn ×4; neighbours 6 O at 1.91–2.22 Å, 2 Mn at 2.81 Å
Co ×2; neighbours 6 O at 1.81–1.92 Å
O ×4; neighbours 3 Mn at 1.93–2.22 Å, 3 Li at 2.10–2.15 Å
O ×4; neighbours 3 Mn at 1.91–2.19 Å, 3 Li at 2.15–2.23 Å
O ×4; neighbours 1 Co at 1.81 Å, 5 Li at 1.98–2.29 Å
O ×4; neighbours 3 Mn at 1.92–2.23 Å, 3 Li at 2.09–2.18 Å
O ×4; neighbours 3 Mn at 1.92–2.21 Å, 3 Li at 2.14–2.22 Å
O ×4; neighbours 2 Co at 1.92 Å, 4 Li at 1.97–2.12 Å
Volume 208.4 Å³ per formula unit, formation energy -4626 kJ/mol

* * *

## Relaxed crystal structure (±3 kJ/mol per atom)

Fe7S8
Space group P2_1/c (No. 14), 30 atoms in the conventional cell
Cell: a = 6.653 Å, b = 6.072 Å, c = 11.895 Å, β = 93.44 °
Fe ×4; neighbours 6 S at 2.38–2.58 Å
Fe ×4; neighbours 6 S at 2.43–2.49 Å
Fe ×4; neighbours 6 S at 2.42–2.51 Å
Fe ×2; neighbours 6 S at 2.43–2.50 Å
S ×4; neighbours 5 Fe at 2.40–2.51 Å
S ×4; neighbours 6 Fe at 2.48–2.58 Å
S ×4; neighbours 5 Fe at 2.38–2.48 Å
S ×4; neighbours 5 Fe at 2.39–2.50 Å
Volume 239.8 Å³ per formula unit, formation energy -673 kJ/mol